Mixtures of solids and their lowest-energy products at 0 K (computed, from a machine-learned potential)

SrBr2 + Zn: no products of lower energy found
NH3 + AlN: no products of lower energy found
TbBr3 + Cr: no products of lower energy found
2 K2S + Ce -> 3 K + KCeS2   -26 ± 6 kcal/mol
3 PdF2 + 2 Pr -> 3 Pd + 2 PrF3   -554 ± 5 kcal/mol
TiI4 + SnI4: no products of lower energy found
MgSe + MnSe: no products of lower energy found
2 PuTe2 + La2Te3 -> 2 LaTe2 + Pu2Te3   -1 ± 8 kcal/mol

SrBr2 + Bi: no products of lower energy found

CeO2 + Pm2O3: no products of lower energy found

Ho2S3 + 3 Ca = 2 Ho + 3 CaS
Formation energies (kcal/mol): Ho2S3 -276.0; Ca 0.0; Ho 0.0; CaS -113.6.
ΔE = 2×(0.0) + 3×(-113.6) − 1×(-276.0) − 3×(0.0) ≈ -65 ± 6 kcal/mol

SrBr2 + 2 K = Sr + 2 KBr   -64 ± 10 kJ/mol
MgSe + PuSe2: no products of lower energy found
Al2S3 + Sn: no products of lower energy found
4 H2Se + 5 Nd2Se3 = 4 H2 + Nd10Se19   -218 ± 190 kJ/mol
BCl3 + CaCl2: no products of lower energy found
CrBr3 + InBr3: no products of lower energy found

Sr20P12BrO48F3 polymorphs (±7 meV/atom)

A) P1, 1187.7 Å³ per formula unit, energy above the lowest 0 meV/atom; a = 7.241 Å, b = 9.732 Å, c = 16.854 Å, α = 90.0 °, β = 90.0 °, γ = 90.0 °
   Sr: 6 to 9 O at 2.42–3.38 Å, 0 to 1 F at 2.39–2.48 Å, 0 to 1 Br at 2.96–3.29 Å
   P: 4 O at 1.53 Å
   Br: 6 Sr at 2.96–3.29 Å
   O: 1 P at 1.53 Å, 3 to 4 Sr at 2.42–3.38 Å
   F: 3 Sr at 2.39–2.48 Å

B) P3, 1187.1 Å³ per formula unit, energy above the lowest 1 meV/atom; a = 9.729 Å, c = 28.964 Å
   Sr: 6 to 9 O at 2.38–3.38 Å, 0 to 2 Br at 2.97–3.32 Å, 0 to 1 F at 2.40–2.49 Å
   P: 4 O at 1.53–1.54 Å
   Br: 6 Sr at 2.97–3.32 Å
   O: 1 P at 1.53–1.54 Å, 3 to 4 Sr at 2.38–3.38 Å
   F: 3 Sr at 2.40–2.49 Å

Solid-state reactions, energies at 0 K

3 SrBr2 + Gd2Se3 -> 3 SrSe + 2 GdBr3   175 ± 40 kJ/mol
2 AlCl3 + Y2Te3 -> Al2Te3 + 2 YCl3   -75 ± 40 kJ/mol
2 BaTe + ZrO2 -> 2 BaO + ZrTe2   508 ± 20 kJ/mol

Mixtures of solids and their lowest-energy products at 0 K

SrBr2 + Mg: no products of lower energy found

As2Se3 + 6 Rb → 2 As + 3 Rb2Se
Formation energies (kcal/mol): As2Se3 -16.2; Rb 0.0; As 0.0; Rb2Se -86.4.
ΔE = 2×(0.0) + 3×(-86.4) − 1×(-16.2) − 6×(0.0) ≈ -243 ± 10 kcal/mol

Gd2S3 + 3 Ca → 2 Gd + 3 CaS
Formation energies (kcal/mol): Gd2S3 -276.1; Ca 0.0; Gd 0.0; CaS -113.6.
ΔE = 2×(0.0) + 3×(-113.6) − 1×(-276.1) − 3×(0.0) ≈ -65 ± 6 kcal/mol

2 GaN + 3 Be → 2 Ga + Be3N2
Formation energies (kcal/mol): GaN -31.5; Be 0.0; Ga 0.0; Be3N2 -143.6.
ΔE = 2×(0.0) + 1×(-143.6) − 2×(-31.5) − 3×(0.0) ≈ -81 ± 14 kcal/mol

Median bond lengths in relaxed crystals

- Sr(II)–Br: neighbours 6, average length, median 3.01 Å, average length, middle 80% 2.95–3.02 Å, crystals 4, example CsSrBr3
- Sr(II)–Br: neighbours 7, average length, median 3.11 Å, average length, middle 80% 3.09–3.15 Å, crystals 6, example SrBr2
- Sr(II)–Br: neighbours 8, average length, median 3.18 Å, average length, middle 80% 3.16–3.30 Å, crystals 4, example SrBr2

Relaxed crystal structure (±3 kJ/mol per atom)

### Sr2CuBrO2
Space group R-3m (No. 166), 18 atoms in the conventional cell
Cell: a = 4.013 Å, c = 28.302 Å
Sr ×6 at 0.3333 0.6667 0.4130; neighbours 3 O at 2.41 Å, 3 Br at 3.23 Å
Cu ×3 at 0.0000 0.0000 0.5000; neighbours 2 O at 1.81 Å
Br ×3 at 0.6667 0.3333 0.3333; neighbours 6 Sr at 3.23 Å
O ×6 at 0.0000 0.0000 0.5639; neighbours 1 Cu at 1.81 Å, 3 Sr at 2.41 Å
Volume 131.6 Å³ per formula unit, formation energy -1368 kJ/mol
Same arrangement of atoms: Ba2CuClO2, Ba2CuBrO2

Solid-state reactions, energies at 0 K

SrBr2 + CdF2 -> SrF2 + CdBr2
Formation energies (eV): SrBr2 -7.36; CdF2 -7.31; SrF2 -12.77; CdBr2 -3.16.
ΔE = 1×(-12.77) + 1×(-3.16) − 1×(-7.36) − 1×(-7.31) = -1.26 ± 0.04 eV

2 Rb2Se + ZrTe2 -> 2 Rb2Te + ZrSe2
Formation energies (eV): Rb2Se -3.748; ZrTe2 -3.079; Rb2Te -3.519; ZrSe2 -4.563.
ΔE = 2×(-3.519) + 1×(-4.563) − 2×(-3.748) − 1×(-3.079) ≈ -1.03 ± 0.3 eV

Be3N2 + 3 SrI2 -> 3 BeI2 + Sr3N2
Formation energies (eV): Be3N2 -6.229; SrI2 -5.885; BeI2 -2.177; Sr3N2 -2.964.
ΔE = 3×(-2.177) + 1×(-2.964) − 1×(-6.229) − 3×(-5.885) ≈ 14.39 ± 0.5 eV

2 Lu2Se3 + 3 HfCl4 -> 4 LuCl3 + 3 HfSe2
Formation energies (eV): Lu2Se3 -10.60; HfCl4 -10.40; LuCl3 -9.88; HfSe2 -4.61.
ΔE = 4×(-9.88) + 3×(-4.61) − 2×(-10.60) − 3×(-10.40) = -0.95 ± 0.8 eV

Zn3N2 + 2 AlBr3 -> 3 ZnBr2 + 2 AlN
Formation energies (eV): Zn3N2 -0.2394; AlBr3 -5.1544; ZnBr2 -3.3207; AlN -3.2602.
ΔE = 3×(-3.3207) + 2×(-3.2602) − 1×(-0.2394) − 2×(-5.1544) ≈ -5.93 ± 0.4 eV

Sc2Te3 + Nd2Se3 -> Sc2Se3 + Nd2Te3
Formation energies (eV): Sc2Te3 -7.16; Nd2Se3 -11.03; Sc2Se3 -9.85; Nd2Te3 -8.62.
ΔE = 1×(-9.85) + 1×(-8.62) − 1×(-7.16) − 1×(-11.03) = -0.28 ± 0.3 eV

LiSr2CuBrO2 polymorphs (±1.1 kcal/mol)

a) R3m, 136.6 Å³ per formula unit, relative energy 8.2 kcal/mol
   Sr: 3 O at 2.37 Å, 3 Br at 3.35 Å
   Sr: 3 O at 2.49 Å, 3 Br at 3.13 Å
   Cu: 2 O at 1.86–1.97 Å
   Br: 6 Sr at 3.13–3.35 Å
   O: 1 Cu at 1.97 Å, 3 Sr at 2.49 Å
   O: 1 Cu at 1.86 Å, 3 Sr at 2.37 Å

b) R3m, 145.6 Å³ per formula unit, relative energy 0.0 kcal/mol
   Sr: 3 O at 2.42 Å, 3 Br at 3.84 Å
   Sr: 3 O at 2.43 Å, 3 Br at 3.65 Å
   Li: 1 O at 1.83 Å, 3 Br at 2.59 Å
   Cu: 2 O at 1.86–1.98 Å
   Br: 3 Li at 2.59 Å, 6 Sr at 3.65–3.84 Å
   O: 1 Cu at 1.86 Å, 3 Sr at 2.43 Å
   O: 1 Li at 1.83 Å, 1 Cu at 1.98 Å, 3 Sr at 2.42 Å

c) Cm, 145.5 Å³ per formula unit, relative energy 0.0 kcal/mol
   Sr: 3 O at 2.43 Å, 3 Br at 3.62–3.72 Å
   Sr: 3 O at 2.42 Å, 3 Br at 3.82–3.85 Å
   Li: 1 O at 1.83 Å, 3 Br at 2.58 Å
   Cu: 2 O at 1.86–1.97 Å
   Br: 3 Li at 2.58 Å, 6 Sr at 3.62–3.85 Å
   O: 1 Li at 1.83 Å, 1 Cu at 1.97 Å, 3 Sr at 2.42 Å
   O: 1 Cu at 1.86 Å, 3 Sr at 2.43 Å